## Relaxed crystal structures (computed, ±0.7 kcal/mol per atom)

Li4Co3Nb2V3O16
Space group P1 (No. 1), 28 atoms in the conventional cell
Cell: a = 5.858 Å, b = 5.881 Å, c = 9.624 Å, α = 89.50 °, β = 89.81 °, γ = 60.33 °
Li ×1 at 0.6631 0.6618 0.9012
Li ×1 at 0.9934 0.0200 0.9922
Li ×1 at 0.9961 0.0183 0.4888
Li ×1 at 0.3507 0.3008 0.4015
Nb ×1 at 0.6542 0.6911 0.5010
Nb ×1 at 0.3339 0.3397 0.9998
V ×1 at 0.8258 0.3587 0.2369
V ×1 at 0.6488 0.1859 0.7176
V ×1 at 0.1662 0.1878 0.7261
Co ×1 at 0.8323 0.8256 0.2064
Co ×1 at 0.3454 0.8254 0.2071
Co ×1 at 0.1661 0.6600 0.7133
O ×1 at 0.8262 0.8465 0.5908
O ×1 at 0.5320 0.9387 0.3461
O ×1 at 0.6925 0.6172 0.1060
O ×1 at 0.9892 0.0241 0.2979
O ×1 at 0.9977 0.0200 0.8015
O ×1 at 0.3316 0.8379 0.5909
O ×1 at 0.9797 0.4848 0.3428
O ×1 at 0.5431 0.4825 0.3439
O ×1 at 0.1654 0.6734 0.0834
O ×1 at 0.8304 0.3461 0.5936
O ×1 at 0.4870 0.4734 0.8406
O ×1 at 0.0301 0.4742 0.8432
O ×1 at 0.3297 0.3056 0.6037
O ×1 at 0.6600 0.1783 0.0922
O ×1 at 0.4689 0.0400 0.8449
O ×1 at 0.1610 0.1823 0.0944
Volume 288.1 Å³ per formula unit, formation energy -1492 kcal/mol

NdZr2F11
Space group Ibam (No. 72), 56 atoms in the conventional cell
Cell: a = 7.744 Å, b = 10.009 Å, c = 10.858 Å
Nd ×4 at 0.5000 0.5000 0.2500
Zr ×8 at 0.6338 0.1808 0.5000
F ×16 at 0.2651 0.5762 0.1301
F ×4 at 0.5000 0.0000 0.5000
F ×8 at 0.8702 0.2809 0.5000
F ×16 at 0.6017 0.3156 0.6373
Volume 210.4 Å³ per formula unit, formation energy -1319 kcal/mol

* * *

## Relaxed crystal structures (±1.2 kcal/mol per atom)

NdOs4Sb12
Space group Im-3 (No. 204), 34 atoms in the conventional cell
Cell: a = 9.273 Å
Nd ×2 at 0.5000 0.5000 0.5000; neighbours 12 Sb at 3.47 Å, 8 Os at 4.02 Å
Sb ×24 at 0.8443 0.0000 0.3402; neighbours 2 Os at 2.62 Å, 2 Sb at 2.89–2.96 Å, 1 Nd at 3.47 Å
Os ×8 at 0.2500 0.7500 0.7500; neighbours 6 Sb at 2.62 Å, 2 Nd at 4.02 Å
Volume 398.7 Å³ per formula unit, formation energy -97 kcal/mol

MgMn6O8F4
Space group P1 (No. 1), 19 atoms in the conventional cell
Cell: a = 5.122 Å, b = 5.127 Å, c = 8.542 Å, α = 89.77 °, β = 86.68 °, γ = 84.10 °
Mg ×1 at 0.0334 0.4976 0.4835; neighbours 2 F at 1.93–2.00 Å, 4 O at 2.01–2.11 Å
Mn ×1 at 0.9474 0.0296 0.9919; neighbours 4 O at 1.79–1.88 Å, 1 F at 1.98 Å, 2 Mn at 2.72–2.81 Å
Mn ×1 at 0.9586 0.0166 0.6735; neighbours 4 O at 1.84–2.08 Å, 2 F at 2.06–2.40 Å, 1 Mn at 2.72 Å
Mn ×1 at 0.9811 0.9868 0.3186; neighbours 4 O at 1.83–2.28 Å, 2 F at 1.91–2.06 Å, 1 Mn at 2.81 Å
Mn ×1 at 0.5616 0.5390 0.1725; neighbours 4 O at 1.88–2.13 Å, 1 F at 1.93 Å, 1 Mn at 2.76 Å
Mn ×1 at 0.4682 0.3618 0.8369; neighbours 4 O at 2.05–2.70 Å, 2 F at 2.15–2.33 Å
Mn ×1 at 0.5443 0.5578 0.4962; neighbours 4 O at 1.84–2.12 Å, 1 F at 1.94 Å, 1 Mn at 2.76 Å
O ×1 at 0.7679 0.8976 0.8427; neighbours 3 Mn at 1.79–2.70 Å
O ×1 at 0.8143 0.8450 0.4962; neighbours 3 Mn at 1.88–2.12 Å, 1 Mg at 2.01 Å
O ×1 at 0.7975 0.8577 0.1638; neighbours 3 Mn at 1.83–2.13 Å
O ×1 at 0.7357 0.3301 0.0098; neighbours 3 Mn at 1.79–2.07 Å
O ×1 at 0.7398 0.3772 0.6433; neighbours 3 Mn at 1.84–2.10 Å, 1 Mg at 2.11 Å
O ×1 at 0.7613 0.3848 0.3351; neighbours 3 Mn at 1.88–2.23 Å, 1 Mg at 2.06 Å
O ×1 at 0.3059 0.6527 0.3403; neighbours 3 Mn at 1.89–2.28 Å, 1 Mg at 2.02 Å
O ×1 at 0.1672 0.1285 0.8266; neighbours 3 Mn at 1.86–2.05 Å
F ×1 at 0.3193 0.6437 0.0139; neighbours 2 Mn at 1.93–2.15 Å
F ×1 at 0.2510 0.6200 0.6504; neighbours 3 Mn at 1.94–2.40 Å, 1 Mg at 2.00 Å
F ×1 at 0.1912 0.1401 0.4886; neighbours 1 Mg at 1.93 Å, 2 Mn at 2.06 Å
F ×1 at 0.1822 0.1335 0.1518; neighbours 2 Mn at 1.91–1.98 Å
Volume 222.8 Å³ per formula unit, formation energy -970 kcal/mol

Fe3P4O15
Space group Pna2_1 (No. 33), 88 atoms in the conventional cell
Cell: a = 18.080 Å, b = 10.381 Å, c = 6.283 Å
Fe ×4 at 0.6320 0.4863 0.5987; neighbours 6 O at 1.91–2.24 Å
Fe ×4 at 0.7654 0.7400 0.8254; neighbours 5 O at 1.88–2.02 Å
Fe ×4 at 0.3380 0.0217 0.1018; neighbours 6 O at 1.91–2.18 Å
P ×4 at 0.1849 0.9944 0.0984; neighbours 4 O at 1.50–1.58 Å
P ×4 at 0.0471 0.7526 0.6416; neighbours 4 O at 1.50–1.57 Å
P ×4 at 0.5726 0.2153 0.4580; neighbours 4 O at 1.50–1.59 Å
P ×4 at 0.2896 0.0175 0.5992; neighbours 4 O at 1.50–1.57 Å
O ×4 at 0.2374 0.1145 0.1260; neighbours 1 P at 1.58 Å, 2 Fe at 1.96–2.06 Å
O ×4 at 0.5054 0.7987 0.8433; neighbours 2 P at 1.57–1.59 Å
O ×4 at 0.1409 0.9704 0.2976; neighbours 1 P at 1.50 Å, 1 Fe at 1.95 Å
O ×4 at 0.3769 0.1953 0.1565; neighbours 1 P at 1.50 Å, 1 Fe at 1.97 Å
O ×4 at 0.7362 0.6003 0.6350; neighbours 1 P at 1.57 Å, 2 Fe at 1.95–2.24 Å
O ×4 at 0.4295 0.6626 0.0869; neighbours 1 P at 1.50 Å, 1 Fe at 1.91 Å
O ×4 at 0.9544 0.1038 0.1226; neighbours 1 P at 1.50 Å, 1 Fe at 1.99 Å
O ×4 at 0.2543 0.3883 0.5607; neighbours 1 P at 1.57 Å, 2 Fe at 2.02–2.18 Å
O ×4 at 0.3341 0.0476 0.7952; neighbours 1 P at 1.50 Å, 1 Fe at 1.95 Å
O ×4 at 0.5025 0.7893 0.4403; neighbours 1 P at 1.56 Å
O ×4 at 0.0797 0.4066 0.5857; neighbours 1 P at 1.50 Å, 1 Fe at 1.91 Å
O ×4 at 0.3636 0.5100 0.4060; neighbours 1 P at 1.50 Å, 1 Fe at 1.93 Å
O ×4 at 0.8678 0.7236 0.7863; neighbours 1 P at 1.53 Å, 1 Fe at 1.88 Å
O ×4 at 0.8373 0.5039 0.4073; neighbours 1 P at 1.50 Å, 1 Fe at 1.94 Å
O ×4 at 0.7693 0.8741 0.0555; neighbours 1 P at 1.57 Å, 2 Fe at 2.01–2.15 Å
Volume 294.8 Å³ per formula unit, formation energy -1052 kcal/mol

MgMn4S8
Space group R-3m (No. 166), 39 atoms in the conventional cell
Cell: a = 6.912 Å, c = 17.954 Å
Mg ×3 at 0.6667 0.3333 0.8333; neighbours 6 S at 2.52 Å
Mn ×9 at 0.8333 0.1667 0.6667; neighbours 6 S at 2.37 Å
Mn ×3 at 0.0000 0.0000 0.0000; neighbours 6 S at 2.48 Å
S ×18 at 0.8255 0.1745 0.9251; neighbours 3 Mn at 2.37–2.48 Å, 1 Mg at 2.52 Å
S ×6 at 0.3333 0.6667 0.9278; neighbours 3 Mn at 2.38 Å
Volume 247.6 Å³ per formula unit, formation energy -257 kcal/mol

YN3O12
Space group P-1 (No. 2), 32 atoms in the conventional cell
Cell: a = 7.394 Å, b = 7.512 Å, c = 8.713 Å, α = 104.60 °, β = 114.25 °, γ = 92.61 °
Y ×2 at 0.2757 0.6202 0.5479; neighbours 9 O at 2.31–2.56 Å
N ×2 at 0.1180 0.8533 0.3469; neighbours 3 O at 1.20–1.28 Å
N ×2 at 0.0952 0.7243 0.7830; neighbours 3 O at 1.19–1.31 Å
N ×2 at 0.4654 0.3418 0.7053; neighbours 3 O at 1.19–1.32 Å
O ×2 at 0.0720 0.6758 0.2862; neighbours 1 N at 1.28 Å, 1 Y at 2.31 Å
O ×2 at 0.2474 0.9154 0.5094; neighbours 1 N at 1.28 Å, 1 Y at 2.33 Å
O ×2 at 0.0461 0.9547 0.2597; neighbours 1 N at 1.20 Å
O ×2 at 0.9897 0.6381 0.6146; neighbours 1 N at 1.31 Å, 2 Y at 2.37–2.41 Å
O ×2 at 0.2738 0.7874 0.8222; neighbours 1 N at 1.26 Å, 1 Y at 2.41 Å
O ×2 at 0.0237 0.7385 0.8849; neighbours 1 N at 1.19 Å
O ×2 at 0.5050 0.4043 0.5915; neighbours 1 N at 1.32 Å, 2 Y at 2.38 Å
O ×2 at 0.3241 0.4070 0.7307; neighbours 1 N at 1.25 Å, 1 Y at 2.47 Å
O ×2 at 0.5605 0.2368 0.7743; neighbours 1 N at 1.19 Å
O ×2 at 0.3305 0.2854 0.0363; neighbours 1 O at 1.25 Å
O ×2 at 0.6001 0.8511 0.7608; neighbours 1 O at 1.28 Å, 1 Y at 2.56 Å
O ×2 at 0.2988 0.1439 0.0777; neighbours 2 O at 1.25–1.28 Å
Volume 210.4 Å³ per formula unit, formation energy -267 kcal/mol

Fe2WC10TeSeO10
Space group P-1 (No. 2), 50 atoms in the conventional cell
Cell: a = 6.679 Å, b = 9.404 Å, c = 13.361 Å, α = 80.33 °, β = 83.18 °, γ = 85.17 °
Fe ×2 at 0.2816 0.0001 0.2704; neighbours 3 C at 1.78–1.81 Å, 1 Se at 2.38 Å, 1 Te at 2.54 Å, 1 W at 2.84 Å
Fe ×2 at 0.6320 0.6668 0.6358; neighbours 3 C at 1.79–1.80 Å, 1 Se at 2.38 Å, 1 Te at 2.54 Å, 1 W at 2.82 Å
Te ×2 at 0.4210 0.8925 0.6745; neighbours 2 Fe at 2.54 Å, 1 W at 2.73 Å
W ×2 at 0.4092 0.2695 0.1637; neighbours 4 C at 2.03 Å, 1 Se at 2.54 Å, 1 Te at 2.73 Å, 2 Fe at 2.82–2.84 Å
C ×2 at 0.2181 0.2447 0.0605; neighbours 1 O at 1.14 Å, 1 W at 2.04 Å
C ×2 at 0.4459 0.8601 0.2213; neighbours 1 O at 1.14 Å, 1 Fe at 1.80 Å
C ×2 at 0.7070 0.5244 0.8738; neighbours 1 O at 1.14 Å, 1 W at 2.03 Å
C ×2 at 0.3005 0.2716 0.4968; neighbours 1 O at 1.14 Å, 1 Fe at 1.79 Å
C ×2 at 0.6596 0.3855 0.1358; neighbours 1 O at 1.14 Å, 1 W at 2.04 Å
C ×2 at 0.7776 0.4959 0.6496; neighbours 1 O at 1.14 Å, 1 Fe at 1.80 Å
C ×2 at 0.5952 0.4147 0.3765; neighbours 1 O at 1.14 Å, 1 Fe at 1.79 Å
C ×2 at 0.0770 0.9592 0.2053; neighbours 1 O at 1.14 Å, 1 Fe at 1.81 Å
C ×2 at 0.4130 0.8451 0.9337; neighbours 1 O at 1.14 Å, 1 W at 2.04 Å
C ×2 at 0.2080 0.9020 0.3932; neighbours 1 O at 1.14 Å, 1 Fe at 1.78 Å
Se ×2 at 0.1119 0.2239 0.3001; neighbours 2 Fe at 2.38 Å, 1 W at 2.54 Å
O ×2 at 0.7394 0.4654 0.3872; neighbours 1 C at 1.14 Å
O ×2 at 0.3173 0.9077 0.9906; neighbours 1 C at 1.14 Å
O ×2 at 0.1110 0.2325 0.0026; neighbours 1 C at 1.14 Å
O ×2 at 0.1329 0.6137 0.3410; neighbours 1 C at 1.14 Å
O ×2 at 0.5446 0.7671 0.1921; neighbours 1 C at 1.14 Å
O ×2 at 0.2023 0.5468 0.8817; neighbours 1 C at 1.14 Å
O ×2 at 0.9471 0.9299 0.1659; neighbours 1 C at 1.14 Å
O ×2 at 0.7398 0.7682 0.4181; neighbours 1 C at 1.14 Å
O ×2 at 0.2311 0.5924 0.1041; neighbours 1 C at 1.14 Å
O ×2 at 0.8381 0.1597 0.5271; neighbours 1 C at 1.14 Å
Volume 409.8 Å³ per formula unit, formation energy -407 kcal/mol

PrNiGe3
Space group Cmmm (No. 65), 20 atoms in the conventional cell
Cell: a = 4.108 Å, b = 21.675 Å, c = 4.138 Å
Pr ×4 at 0.0000 0.6681 0.5000; neighbours 10 Ge at 3.10–3.25 Å, 4 Ni at 3.19 Å, 6 Pr at 4.10–4.14 Å
Ni ×4 at 0.0000 0.8912 0.0000; neighbours 5 Ge at 2.33–2.36 Å, 4 Pr at 3.19 Å
Ge ×4 at 0.5000 0.9435 0.0000; neighbours 2 Ni at 2.35 Å, 1 Ge at 2.45 Å, 2 Pr at 3.18 Å
Ge ×4 at 0.5000 0.5566 0.5000; neighbours 2 Ni at 2.36 Å, 1 Ge at 2.45 Å, 2 Pr at 3.17 Å
Ge ×4 at 0.5000 0.7163 0.0000; neighbours 1 Ni at 2.33 Å, 2 Ge at 2.52 Å, 6 Pr at 3.10–3.25 Å
Volume 92.1 Å³ per formula unit, formation energy -79 kcal/mol

Rb3AlF6
Space group Fm-3m (No. 225), 40 atoms in the conventional cell
Cell: a = 8.805 Å
Rb ×8 at 0.2500 0.7500 0.7500; neighbours 12 F at 3.14 Å
Rb ×4 at 0.0000 0.0000 0.0000; neighbours 6 F at 2.60 Å
Al ×4 at 0.0000 0.5000 0.0000; neighbours 6 F at 1.80 Å
F ×24 at 0.7049 0.5000 0.5000; neighbours 1 Al at 1.80 Å, 5 Rb at 2.60–3.14 Å
Volume 170.7 Å³ per formula unit, formation energy -793 kcal/mol